Relaxed crystal structures (computed, machine-learned potential, ±0.05 eV per atom)

Zn2SnO4
Space group Imma (No. 74), 28 atoms in the conventional cell
Cell: a = 5.989 Å, b = 6.202 Å, c = 8.638 Å
Zn ×4 at 0.5000 0.2500 0.1400; neighbours 4 O at 1.98–2.02 Å
Zn ×4 at 0.7500 0.7500 0.2500; neighbours 6 O at 2.09–2.15 Å
Sn ×4 at 0.5000 0.0000 0.5000; neighbours 6 O at 2.02–2.08 Å
O ×8 at 0.5000 0.0165 0.7339; neighbours 3 Zn at 1.98–2.09 Å, 1 Sn at 2.02 Å
O ×8 at 0.7682 0.7500 0.0011; neighbours 2 Zn at 2.02–2.15 Å, 2 Sn at 2.08 Å
Volume 80.2 Å³ per formula unit, formation energy -13.23 eV per formula unit

Er11In6Ge4
Space group I4/mmm (No. 139), 84 atoms in the conventional cell
Cell: a = 11.305 Å, c = 15.970 Å
Er ×16 at 0.7498 0.5000 0.1860; neighbours 3 Ge at 3.01–3.17 Å, 4 In at 3.30–3.37 Å, 10 Er at 3.56–4.49 Å
Er ×16 at 0.8469 0.5000 0.3980; neighbours 3 Ge at 2.93 Å, 4 In at 3.03–3.30 Å, 8 Er at 3.26–4.10 Å
Er ×8 at 0.8323 0.8323 0.5000; neighbours 4 Ge at 2.78–3.30 Å, 3 In at 3.26–3.39 Å, 10 Er at 3.64–4.10 Å
Er ×4 at 0.5000 0.5000 0.3305; neighbours 8 In at 3.29–3.40 Å, 1 Ge at 3.36 Å, 8 Er at 3.65–4.07 Å
In ×16 at 0.7060 0.7060 0.3293; neighbours 2 In at 2.90–2.99 Å, 8 Er at 3.03–3.39 Å
In ×8 at 0.6286 0.6286 0.5000; neighbours 4 In at 2.91–2.99 Å, 7 Er at 3.26–3.40 Å
Ge ×8 at 0.0000 0.6528 0.5000; neighbours 8 Er at 2.78–3.17 Å
Ge ×4 at 0.0000 0.0000 0.6203; neighbours 9 Er at 3.01–3.36 Å
Ge ×4 at 0.0000 0.5000 0.2500; neighbours 8 Er at 2.93–3.01 Å
Volume 510.2 Å³ per formula unit, formation energy -16.50 eV per formula unit
Same arrangement of atoms: Y11In6Si4, Y11In6Ge4

Mg2CoH5
Space group P4/nmm (No. 129), 16 atoms in the conventional cell, origin choice 2
Cell: a = 4.409 Å, c = 6.502 Å
Mg ×2 at 0.7500 0.2500 0.0000; neighbours 8 H at 2.14 Å
Mg ×2 at 0.7500 0.2500 0.5000; neighbours 12 H at 2.20–2.36 Å
Co ×2 at 0.7500 0.7500 0.7432; neighbours 5 H at 1.53–1.57 Å
H ×2 at 0.7500 0.7500 0.5023; neighbours 1 Co at 1.57 Å, 4 Mg at 2.20 Å
H ×8 at 0.9929 0.9929 0.7735; neighbours 1 Co at 1.53 Å, 4 Mg at 2.14–2.36 Å
Volume 63.2 Å³ per formula unit, formation energy -2.19 eV per formula unit

Sc5Si3N9
Space group Aea2 (No. 41), 136 atoms in the conventional cell
Cell: a = 14.626 Å, b = 11.036 Å, c = 9.362 Å
Sc ×8 at 0.6367 0.0372 0.4876; neighbours 6 N at 2.09–2.43 Å
Sc ×8 at 0.6191 0.7328 0.2675; neighbours 6 N at 2.14–2.79 Å
Sc ×8 at 0.3799 0.2685 0.7207; neighbours 6 N at 2.16–2.44 Å
Sc ×8 at 0.8883 0.0367 0.4926; neighbours 8 N at 2.04–2.88 Å
Sc ×4 at 0.5000 0.0000 0.7042; neighbours 6 N at 2.06–2.43 Å
Sc ×4 at 0.5000 0.0000 0.2731; neighbours 6 N at 2.10–2.35 Å
Si ×8 at 0.4723 0.7388 0.4882; neighbours 4 N at 1.72–1.74 Å
Si ×8 at 0.7418 0.2970 0.5156; neighbours 4 N at 1.70–1.74 Å
Si ×8 at 0.7527 0.9670 0.2633; neighbours 4 N at 1.73–1.75 Å
N ×8 at 0.8342 0.2069 0.4824; neighbours 1 Si at 1.71 Å, 3 Sc at 2.04–2.34 Å
N ×8 at 0.6426 0.2257 0.4714; neighbours 2 Si at 1.70–1.73 Å, 3 Sc at 2.09–2.79 Å
N ×8 at 0.7527 0.8195 0.6993; neighbours 2 Si at 1.74 Å, 2 Sc at 2.18–2.20 Å
N ×8 at 0.2388 0.0569 0.4482; neighbours 2 Si at 1.73–1.75 Å, 2 Sc at 2.13–2.17 Å
N ×8 at 0.6481 0.0428 0.7163; neighbours 1 Si at 1.73 Å, 4 Sc at 2.15–2.64 Å
N ×8 at 0.3522 0.9602 0.2419; neighbours 1 Si at 1.74 Å, 4 Sc at 2.16–2.39 Å
N ×8 at 0.4922 0.1434 0.8453; neighbours 1 Si at 1.73 Å, 5 Sc at 2.06–2.86 Å
N ×8 at 0.5103 0.3497 0.6369; neighbours 1 Si at 1.72 Å, 5 Sc at 2.10–2.88 Å
N ×8 at 0.5161 0.8855 0.4840; neighbours 1 Si at 1.74 Å, 4 Sc at 2.35–2.43 Å
Volume 188.9 Å³ per formula unit, formation energy -26.69 eV per formula unit

CoNb2S4
Space group Pnma (No. 62), 28 atoms in the conventional cell
Cell: a = 9.828 Å, b = 3.268 Å, c = 13.436 Å
Nb ×4 at 0.1413 0.2500 0.9015; neighbours 8 S at 2.56–2.67 Å
Nb ×4 at 0.4788 0.2500 0.0909; neighbours 6 S at 2.46–2.64 Å
Co ×4 at 0.2684 0.2500 0.6700; neighbours 6 S at 2.30–2.61 Å
S ×4 at 0.3775 0.2500 0.8217; neighbours 1 Co at 2.30 Å, 3 Nb at 2.46–2.56 Å
S ×4 at 0.3648 0.2500 0.2538; neighbours 2 Co at 2.38 Å, 3 Nb at 2.46–2.57 Å
S ×4 at 0.0604 0.2500 0.0847; neighbours 3 Nb at 2.58 Å, 2 Co at 2.61 Å
S ×4 at 0.1960 0.2500 0.5046; neighbours 1 Co at 2.33 Å, 5 Nb at 2.49–2.67 Å
Volume 107.9 Å³ per formula unit, formation energy -5.66 eV per formula unit

CsNb6Te8
Space group P-3 (No. 147), 15 atoms in the conventional cell
Cell: a = 10.829 Å, c = 3.653 Å
Cs ×1 at 0.0000 0.0000 0.0000; neighbours 12 Te at 3.54–4.37 Å, 2 Cs at 3.65 Å, 6 Nb at 4.91 Å
Nb ×6 at 0.1001 0.6128 0.7528; neighbours 6 Te at 2.75–3.00 Å, 6 Nb at 2.94–3.97 Å, 1 Cs at 4.91 Å
Te ×6 at 0.2760 0.9321 0.7440; neighbours 4 Nb at 2.75–3.00 Å, 2 Cs at 3.54–4.37 Å
Te ×2 at 0.6667 0.3333 0.7489; neighbours 6 Nb at 2.93 Å
Volume 370.9 Å³ per formula unit, formation energy -10.07 eV per formula unit

Ni3Al2Si3O12
Space group P1 (No. 1), 80 atoms in the conventional cell
Cell: a = 9.802 Å, b = 9.904 Å, c = 10.029 Å, α = 109.58 °, β = 109.29 °, γ = 108.28 °
Al: neighbours 6 O at 1.83–1.97 Å
Si: neighbours 4 O at 1.61–1.68 Å
Ni: neighbours 5 to 6 O at 2.01–2.37 Å
O: neighbours 1 Si at 1.61–1.68 Å, 1 Al at 1.83–1.97 Å, 1 to 2 Ni at 2.01–2.37 Å
Volume 190.2 Å³ per formula unit, formation energy -52.25 eV per formula unit

NbP2S8
Space group P-4n2 (No. 118), 44 atoms in the conventional cell
Cell: a = 11.999 Å, c = 7.182 Å
Nb ×4 at 0.4166 0.9166 0.7500; neighbours 8 S at 2.50–2.67 Å, 1 Nb at 2.83 Å
P ×8 at 0.5757 0.3275 0.5743; neighbours 4 S at 1.98–2.12 Å
S ×8 at 0.5596 0.9406 0.9995; neighbours 1 S at 2.02 Å, 2 Nb at 2.50 Å
S ×8 at 0.6875 0.2139 0.5032; neighbours 1 P at 1.98 Å, 1 Nb at 2.67 Å
S ×8 at 0.6447 0.4801 0.6668; neighbours 2 P at 2.10 Å
S ×8 at 0.2755 0.5129 0.2075; neighbours 1 P at 1.99 Å, 1 Nb at 2.60 Å
Volume 258.5 Å³ per formula unit, formation energy -5.63 eV per formula unit